# Relaxed crystal structures (computed, ±0.05 eV/atom)

### TlSr2AlV2O7
Space group P1 (No. 1), 13 atoms in the conventional cell
Cell: a = 3.676 Å, b = 4.181 Å, c = 11.635 Å, α = 87.65 °, β = 82.46 °, γ = 85.48 °
Sr ×1 at 0.4447 0.5070 0.1867; neighbours 9 O at 2.40–3.38 Å
Sr ×1 at 0.5942 0.5313 0.8132; neighbours 8 O at 2.41–3.37 Å
Al ×1 at 0.4532 0.4939 0.5004; neighbours 4 O at 1.76–1.89 Å
Tl ×1 at 0.1193 0.0137 0.9994; neighbours 4 O at 2.31–2.60 Å
V ×1 at 0.8072 0.9603 0.3745; neighbours 6 O at 1.82–2.35 Å
V ×1 at 0.0988 0.0280 0.6257; neighbours 6 O at 1.82–2.37 Å
O ×1 at 0.2802 0.8824 0.4307; neighbours 1 Al at 1.89 Å, 3 V at 1.94–2.37 Å, 1 Sr at 3.26 Å
O ×1 at 0.7879 0.4478 0.3778; neighbours 1 Al at 1.76 Å, 2 V at 2.04–2.15 Å, 2 Sr at 2.69–3.08 Å
O ×1 at 0.6261 0.1014 0.5685; neighbours 1 Al at 1.89 Å, 3 V at 1.94–2.35 Å
O ×1 at 0.1192 0.5385 0.6233; neighbours 1 Al at 1.76 Å, 2 V at 2.04–2.14 Å, 2 Sr at 2.74–2.99 Å
O ×1 at 0.8482 0.9632 0.2166; neighbours 1 V at 1.82 Å, 4 Sr at 2.57–3.26 Å, 1 Tl at 2.60 Å
O ×1 at 0.0092 0.0159 0.7833; neighbours 1 V at 1.82 Å, 4 Sr at 2.55–3.22 Å, 1 Tl at 2.60 Å
O ×1 at 0.8117 0.5165 0.9997; neighbours 2 Tl at 2.31–2.44 Å, 4 Sr at 2.40–3.38 Å
Volume 176.6 Å³ per formula unit, formation energy −2.440 eV/atom

### CoH24C4N8S4Cl2O8
Space group P-1 (No. 2), 51 atoms in the conventional cell
Cell: a = 7.984 Å, b = 8.600 Å, c = 8.713 Å, α = 71.90 °, β = 75.22 °, γ = 64.19 °
Co ×1 at 0.0000 0.0000 0.0000; neighbours 4 N at 2.17 Å, 2 Cl at 2.42 Å
H ×2 at 0.5907 0.6092 0.3989; neighbours 1 C at 1.09 Å
H ×2 at 0.7324 0.3776 0.4185; neighbours 1 C at 1.09 Å
H ×2 at 0.8299 0.5417 0.3051; neighbours 1 C at 1.09 Å
H ×2 at 0.8280 0.3864 0.9667; neighbours 1 N at 1.02 Å
H ×2 at 0.6536 0.2040 0.1369; neighbours 1 N at 1.02 Å
H ×2 at 0.8088 0.1322 0.2600; neighbours 1 N at 1.02 Å
H ×2 at 0.6412 0.7581 0.5861; neighbours 1 C at 1.09 Å
H ×2 at 0.7686 0.6770 0.7536; neighbours 1 C at 1.09 Å
H ×2 at 0.8777 0.7449 0.5489; neighbours 1 C at 1.09 Å
H ×2 at 0.8508 0.0938 0.6989; neighbours 1 N at 1.02 Å
H ×2 at 0.6565 0.0279 0.9611; neighbours 1 N at 1.02 Å
H ×2 at 0.8096 0.8247 0.9713; neighbours 1 N at 1.02 Å
C ×2 at 0.7056 0.5098 0.3400; neighbours 3 H at 1.09 Å, 1 S at 1.75 Å
C ×2 at 0.7485 0.7673 0.6345; neighbours 3 H at 1.09 Å, 1 S at 1.75 Å
S ×2 at 0.6321 0.5184 0.1632; neighbours 2 O at 1.43 Å, 1 N at 1.66 Å, 1 C at 1.75 Å
S ×2 at 0.6612 0.9834 0.6610; neighbours 2 O at 1.43 Å, 1 N at 1.65 Å, 1 C at 1.75 Å
N ×2 at 0.8071 0.3523 0.0915; neighbours 1 H at 1.02 Å, 1 N at 1.43 Å, 1 S at 1.66 Å
N ×2 at 0.7876 0.1859 0.1413; neighbours 2 H at 1.02 Å, 1 N at 1.43 Å, 1 Co at 2.18 Å
N ×2 at 0.8227 0.9817 0.7491; neighbours 1 H at 1.02 Å, 1 N at 1.42 Å, 1 S at 1.65 Å
N ×2 at 0.7921 0.9536 0.9219; neighbours 2 H at 1.02 Å, 1 N at 1.42 Å, 1 Co at 2.17 Å
Cl ×2 at 0.0108 0.7588 0.2383; neighbours 1 Co at 2.42 Å
O ×2 at 0.4631 0.4851 0.2091; neighbours 1 S at 1.43 Å
O ×2 at 0.6336 0.6763 0.0425; neighbours 1 S at 1.44 Å
O ×2 at 0.4865 0.0159 0.7685; neighbours 1 S at 1.43 Å
O ×2 at 0.6672 0.1054 0.5048; neighbours 1 S at 1.44 Å
Volume 506.9 Å³ per formula unit, formation energy −0.430 eV/atom

### Dy7Pd2Te2
Space group Imm2 (No. 44), 22 atoms in the conventional cell
Cell: a = 3.929 Å, b = 15.598 Å, c = 9.502 Å
Dy ×4 at 0.5000 0.6435 0.7614; neighbours 3 Pd at 2.92–3.67 Å, 2 Te at 3.12 Å, 11 Dy at 3.50–4.48 Å
Dy ×2 at 0.0000 0.5000 0.0025; neighbours 3 Te at 3.18–3.21 Å, 12 Dy at 3.65–4.41 Å, 2 Pd at 3.78 Å
Dy ×4 at 0.0000 0.3722 0.4167; neighbours 2 Pd at 2.87 Å, 3 Te at 3.09–3.15 Å, 10 Dy at 3.51–4.41 Å
Dy ×4 at 0.0000 0.1830 0.6236; neighbours 3 Pd at 2.84–3.14 Å, 1 Te at 3.16 Å, 10 Dy at 3.50–3.93 Å
Te ×2 at 0.5000 0.5000 0.2654; neighbours 8 Dy at 3.15–3.18 Å
Te ×2 at 0.0000 0.5000 0.6646; neighbours 7 Dy at 3.09–3.21 Å
Pd ×4 at 0.5000 0.7621 0.4273; neighbours 9 Dy at 2.84–3.78 Å
Volume 291.1 Å³ per formula unit, formation energy −0.929 eV/atom

### Ca2CuWO6
Space group P-1 (No. 2), 20 atoms in the conventional cell
Cell: a = 5.466 Å, b = 5.687 Å, c = 7.464 Å, α = 90.24 °, β = 90.18 °, γ = 95.17 °
Ca ×2 at 0.9820 0.9420 0.2505; neighbours 8 O at 2.33–2.67 Å
Ca ×2 at 0.4970 0.4411 0.2474; neighbours 8 O at 2.30–2.75 Å
Cu ×1 at 0.5000 0.0000 0.0000; neighbours 6 O at 1.97–2.35 Å
Cu ×1 at 0.0000 0.5000 0.5000; neighbours 6 O at 1.95–2.38 Å
W ×1 at 0.5000 0.0000 0.5000; neighbours 6 O at 1.89–1.93 Å
W ×1 at 0.0000 0.5000 0.0000; neighbours 6 O at 1.89–1.93 Å
O ×2 at 0.6627 0.7280 0.4461; neighbours 1 W at 1.89 Å, 3 Ca at 2.32–2.61 Å, 1 Cu at 2.38 Å
O ×2 at 0.8083 0.2050 0.0470; neighbours 1 W at 1.93 Å, 1 Cu at 1.99 Å, 3 Ca at 2.39–2.71 Å
O ×2 at 0.1989 0.8074 0.5452; neighbours 1 W at 1.92 Å, 1 Cu at 2.00 Å, 3 Ca at 2.36–2.75 Å
O ×2 at 0.2770 0.3303 0.9576; neighbours 1 W at 1.89 Å, 3 Ca at 2.30–2.53 Å, 1 Cu at 2.35 Å
O ×2 at 0.0882 0.5321 0.2484; neighbours 1 W at 1.92 Å, 1 Cu at 1.95 Å, 2 Ca at 2.34–2.45 Å
O ×2 at 0.4065 0.0318 0.2525; neighbours 1 W at 1.93 Å, 1 Cu at 1.97 Å, 2 Ca at 2.33 Å
Volume 115.5 Å³ per formula unit, formation energy −2.522 eV/atom

# Relaxed crystal structures (±5 kJ/mol per atom)

Tm2AuZn
Space group Fm-3m (No. 225), 16 atoms in the conventional cell
Cell: a = 7.002 Å
Tm ×8; neighbours 4 Au at 3.03 Å, 4 Zn at 3.03 Å, 6 Tm at 3.50 Å
Zn ×4; neighbours 8 Tm at 3.03 Å
Au ×4; neighbours 8 Tm at 3.03 Å
Volume 85.8 Å³ per formula unit, formation energy -235 kJ/mol

Co2OF3
Space group Amm2 (No. 38), 60 atoms in the conventional cell
Cell: a = 15.407 Å, b = 6.686 Å, c = 6.382 Å
Co ×2; neighbours 1 O at 1.74 Å, 5 F at 2.00–2.02 Å
Co ×4; neighbours 1 O at 1.75 Å, 5 F at 2.00–2.03 Å
Co ×4; neighbours 1 O at 1.89 Å, 5 F at 1.97–2.06 Å
Co ×4; neighbours 2 O at 1.97 Å, 4 F at 2.05–2.12 Å
Co ×2; neighbours 2 O at 1.99 Å, 4 F at 2.02–2.08 Å
Co ×4; neighbours 2 O at 1.76–1.95 Å, 4 F at 2.03–2.09 Å
O ×4; neighbours 3 Co at 1.75–1.97 Å
O ×4; neighbours 3 Co at 1.76–1.99 Å
O ×2; neighbours 3 Co at 1.74–1.97 Å
F ×8; neighbours 3 Co at 2.02–2.05 Å
F ×4; neighbours 3 Co at 2.02 Å
F ×8; neighbours 3 Co at 2.00–2.06 Å
F ×2; neighbours 3 Co at 2.00–2.10 Å
F ×4; neighbours 3 Co at 2.03–2.12 Å
F ×4; neighbours 3 Co at 1.97–2.08 Å
Volume 65.7 Å³ per formula unit, formation energy -1106 kJ/mol

K2LiV5H10O19
Space group P-1 (No. 2), 74 atoms in the conventional cell
Cell: a = 8.404 Å, b = 9.947 Å, c = 10.623 Å, α = 69.46 °, β = 87.11 °, γ = 68.03 °
K ×2; neighbours 10 O at 2.77–3.42 Å
K ×2; neighbours 10 O at 2.68–3.47 Å
Li ×2; neighbours 6 O at 2.05–2.20 Å
V ×2; neighbours 6 O at 1.67–2.13 Å
V ×2; neighbours 6 O at 1.61–2.25 Å
V ×2; neighbours 6 O at 1.62–2.21 Å
V ×2; neighbours 6 O at 1.60–2.27 Å
V ×2; neighbours 6 O at 1.59–2.36 Å
H ×2; neighbours 1 O at 0.97 Å
H ×2; neighbours 1 O at 0.97 Å
H ×2; neighbours 1 O at 0.97 Å
H ×2; neighbours 1 O at 0.97 Å
H ×2; neighbours 1 O at 0.96 Å
H ×2; neighbours 1 O at 0.97 Å
H ×2; neighbours 1 O at 0.96 Å
H ×2; neighbours 1 O at 0.97 Å
H ×2; neighbours 1 O at 0.97 Å
H ×2; neighbours 1 O at 0.97 Å
O ×2; neighbours 1 V at 1.59 Å, 1 K at 3.04 Å
O ×2; neighbours 1 V at 1.62 Å, 1 K at 2.75 Å
O ×2; neighbours 1 V at 1.61 Å, 2 K at 2.77–3.35 Å
O ×2; neighbours 3 V at 1.94–1.98 Å
O ×2; neighbours 1 V at 1.60 Å, 2 K at 2.68–3.42 Å
O ×2; neighbours 6 V at 2.07–2.36 Å
O ×2; neighbours 2 V at 1.81–1.86 Å, 1 K at 2.98 Å
O ×2; neighbours 3 V at 1.87–2.04 Å, 1 K at 2.80 Å
O ×2; neighbours 2 V at 1.67–2.06 Å, 1 K at 2.77 Å
O ×2; neighbours 2 V at 1.71–1.99 Å, 1 K at 2.93 Å
O ×2; neighbours 2 V at 1.83 Å, 1 K at 2.99 Å
O ×2; neighbours 2 V at 1.83–1.87 Å, 1 K at 2.88 Å
O ×2; neighbours 2 V at 1.80–1.89 Å, 1 K at 3.37 Å
O ×2; neighbours 2 V at 1.78–1.91 Å, 1 K at 3.14 Å
O ×2; neighbours 2 H at 0.97 Å, 1 Li at 2.15 Å, 1 K at 2.79 Å
O ×2; neighbours 2 H at 0.97 Å, 1 Li at 2.09 Å, 1 K at 2.78 Å
O ×2; neighbours 2 H at 0.96 Å, 2 Li at 2.13–2.20 Å, 1 K at 3.47 Å
O ×2; neighbours 2 H at 0.96 Å, 1 Li at 2.05 Å, 1 K at 2.87 Å
O ×2; neighbours 2 H at 0.97 Å, 1 Li at 2.09 Å, 2 K at 2.91–3.04 Å
Volume 383.9 Å³ per formula unit, formation energy -6763 kJ/mol

HgC2N2S2
Space group C2/m (No. 12), 14 atoms in the conventional cell
Cell: a = 10.861 Å, b = 3.980 Å, c = 6.330 Å, β = 96.36 °
Hg ×2; neighbours 2 S at 2.39 Å, 4 N at 2.75 Å
C ×4; neighbours 1 N at 1.17 Å, 1 S at 1.67 Å
S ×4; neighbours 1 C at 1.67 Å, 1 Hg at 2.39 Å
N ×4; neighbours 1 C at 1.17 Å, 2 Hg at 2.75 Å
Volume 136.0 Å³ per formula unit, formation energy 204 kJ/mol

LaSb
Space group Fm-3m (No. 225), 8 atoms in the conventional cell
Cell: a = 6.476 Å
La ×4; neighbours 6 Sb at 3.24 Å, 12 La at 4.58 Å
Sb ×4; neighbours 6 La at 3.24 Å
Volume 67.9 Å³ per formula unit, formation energy -279 kJ/mol

KMgNi2H3Se2O10
Space group P1 (No. 1), 19 atoms in the conventional cell
Cell: a = 5.129 Å, b = 7.077 Å, c = 7.755 Å, α = 103.71 °, β = 105.49 °, γ = 96.14 °
K ×1; neighbours 8 O at 2.70–3.46 Å
Mg ×1; neighbours 4 O at 1.91–1.97 Å
Ni ×1; neighbours 4 O at 1.82–2.04 Å
Ni ×1; neighbours 5 O at 1.93–2.17 Å
H ×1; neighbours 1 O at 0.98 Å
H ×1; neighbours 1 O at 0.98 Å
H ×1; neighbours 1 O at 0.99 Å
Se ×1; neighbours 3 O at 1.65–1.72 Å
Se ×1; neighbours 4 O at 1.63 Å
O ×1; neighbours 1 Se at 1.65 Å, 2 K at 2.70–2.91 Å
O ×1; neighbours 1 Se at 1.63 Å, 1 Mg at 1.94 Å, 1 K at 3.01 Å
O ×1; neighbours 1 Se at 1.72 Å, 1 Mg at 1.97 Å, 1 Ni at 2.17 Å
O ×1; neighbours 1 Se at 1.72 Å, 1 Ni at 1.97 Å, 1 K at 2.77 Å
O ×1; neighbours 1 Se at 1.63 Å, 1 Ni at 2.08 Å, 1 K at 3.46 Å
O ×1; neighbours 1 Se at 1.64 Å, 1 Ni at 2.04 Å, 1 K at 2.83 Å
O ×1; neighbours 2 H at 0.98 Å, 1 Ni at 2.01 Å, 1 K at 3.05 Å
O ×1; neighbours 1 H at 0.98 Å, 1 Ni at 1.97 Å, 1 Mg at 1.97 Å
O ×1; neighbours 2 Ni at 1.82–1.93 Å, 1 Mg at 1.91 Å
O ×1; neighbours 1 Se at 1.64 Å, 1 Ni at 1.98 Å, 1 K at 2.91 Å
Volume 259.1 Å³ per formula unit, formation energy -2409 kJ/mol